## Crystal structures (calculated, machine-learned potential, ±0.9 kcal/mol per atom)

### UN2O14
Space group P1 (No. 1), 34 atoms in the conventional cell
Cell: a = 6.582 Å, b = 8.305 Å, c = 11.674 Å, α = 73.61 °, β = 74.22 °, γ = 68.57 °
U ×1 at 0.1048 0.3458 0.9007
U ×1 at 0.4439 0.6990 0.3694
N ×1 at 0.0840 0.1508 0.3589
N ×1 at 0.5527 0.4380 0.2286
N ×1 at 0.8265 0.0164 0.7181
N ×1 at 0.6116 0.4054 0.8441
O ×1 at 0.1229 0.2335 0.0567
O ×1 at 0.1872 0.6943 0.4748
O ×1 at 0.2384 0.1335 0.8569
O ×1 at 0.6662 0.7959 0.3164
O ×1 at 0.9162 0.1102 0.3718
O ×1 at 0.3862 0.4601 0.3169
O ×1 at 0.7515 0.9266 0.8142
O ×1 at 0.4645 0.3443 0.9181
O ×1 at 0.0662 0.3088 0.3058
O ×1 at 0.6709 0.5386 0.2128
O ×1 at 0.0271 0.9610 0.6778
O ×1 at 0.5704 0.5486 0.7775
O ×1 at 0.2563 0.0541 0.3927
O ×1 at 0.5942 0.3333 0.1665
O ×1 at 0.7024 0.1516 0.6681
O ×1 at 0.8125 0.3027 0.8444
O ×1 at 0.7970 0.9980 0.0666
O ×1 at 0.2052 0.7143 0.9899
O ×1 at 0.5122 0.8458 0.5777
O ×1 at 0.2744 0.2565 0.5734
O ×1 at 0.6217 0.9811 0.0686
O ×1 at 0.3749 0.7315 0.9978
O ×1 at 0.7017 0.8298 0.5778
O ×1 at 0.0866 0.3327 0.5568
O ×1 at 0.8829 0.5411 0.9383
O ×1 at 0.1771 0.4768 0.7526
O ×1 at 0.6205 0.5188 0.4630
O ×1 at 0.2853 0.8208 0.2501
Volume 279.8 Å³ per formula unit, formation energy -200 kcal/mol

### UN2O11
Space group P2_1/c (No. 14), 56 atoms in the conventional cell
Cell: a = 6.355 Å, b = 9.506 Å, c = 13.906 Å, β = 92.69 °
U ×4 at 0.6178 0.6435 0.8662
N ×4 at 0.0680 0.5794 0.8867
N ×4 at 0.3597 0.6561 0.6942
O ×4 at 0.6335 0.4584 0.8816
O ×4 at 0.7303 0.7975 0.8159
O ×4 at 0.3344 0.7396 0.7648
O ×4 at 0.9732 0.5636 0.8066
O ×4 at 0.5089 0.5652 0.7105
O ×4 at 0.9681 0.6341 0.9534
O ×4 at 0.2523 0.5392 0.9009
O ×4 at 0.2568 0.6602 0.6205
O ×4 at 0.8195 0.9479 0.0541
O ×4 at 0.5229 0.7671 0.9537
O ×4 at 0.8957 0.4468 0.5885
Volume 209.8 Å³ per formula unit, formation energy -254 kcal/mol